CsMg14Ni polymorphs (computed, from a machine-learned potential, ±10 kJ/mol)

A) P1, 407.0 Å³ per formula unit, energy above the lowest 0.0 kJ/mol
   Cs: 17 Mg at 3.49–4.75 Å, 2 Ni at 3.92–4.11 Å, 2 Cs at 5.99 Å
   Mg: 0 to 1 Ni at 2.50–2.79 Å, 5 to 12 Mg at 2.96–3.51 Å, 0 to 3 Cs at 3.49–4.75 Å
   Ni: 7 Mg at 2.50–2.79 Å, 2 Cs at 3.92–4.11 Å

B) P-6m2, 382.4 Å³ per formula unit, energy above the lowest 190.5 kJ/mol
   Cs: 18 Mg at 3.22–4.51 Å
   Mg: 6 to 12 Mg at 2.98–3.36 Å, 0 to 2 Ni at 2.91–3.22 Å, 0 to 3 Cs at 3.22–4.51 Å
   Ni: 12 Mg at 2.91–3.22 Å